# Relaxed crystal structure (computed, from a machine-learned potential, ±1.2 kcal/mol per atom)

Ho3Pd20Si6
Space group Fm-3m (No. 225), 116 atoms in the conventional cell
Cell: a = 12.107 Å
Ho ×8; neighbours 16 Pd at 2.80–3.30 Å
Ho ×4; neighbours 12 Pd at 2.96 Å, 6 Si at 3.24 Å
Si ×24; neighbours 8 Pd at 2.39–2.44 Å, 1 Ho at 3.24 Å
Pd ×32; neighbours 3 Si at 2.44 Å, 1 Ho at 2.80 Å, 9 Pd at 2.82–2.99 Å
Pd ×48; neighbours 2 Si at 2.39 Å, 9 Pd at 2.64–2.99 Å, 3 Ho at 2.96–3.30 Å
Volume 443.7 Å³ per formula unit, formation energy -576 kcal/mol